# Polymorphs of BaCaSmNbO6 (calculated, machine-learned potential, ±1.5 kcal/mol)

a) P222, 144.1 Å³ per formula unit, energy above the lowest 0.0 kcal/mol; a = 8.298 Å, b = 8.317 Å, c = 8.353 Å
   Ba: 12 O at 2.63–3.53 Å
   Ca: 4 to 8 O at 2.35–3.12 Å
   Sm: 6 O at 2.25–2.31 Å
   Nb: 6 O at 1.96–2.01 Å
   O: 1 Nb at 1.96–2.01 Å, 1 Sm at 2.25–2.31 Å, 1 to 3 Ba at 2.63–3.53 Å, 1 to 2 Ca at 2.35–3.12 Å

b) F-43m, 150.0 Å³ per formula unit, energy above the lowest 24.6 kcal/mol; a = 8.435 Å
   Ba: 12 O at 2.99 Å
   Ca: 12 O at 2.99 Å
   Sm: 6 O at 2.24 Å
   Nb: 6 O at 1.97 Å
   O: 1 Nb at 1.97 Å, 1 Sm at 2.24 Å, 2 Ca at 2.99 Å, 2 Ba at 2.99 Å

c) C2/c, 144.3 Å³ per formula unit, energy above the lowest 1.0 kcal/mol; a = 8.299 Å, b = 8.285 Å, c = 8.396 Å, β = 90.1 °
   Ba: 10 O at 2.66–3.11 Å
   Ca: 6 O at 2.38–2.98 Å
   Sm: 6 O at 2.26–2.33 Å
   Nb: 6 O at 1.96–2.02 Å
   O: 1 Nb at 1.96–2.02 Å, 1 Sm at 2.26–2.33 Å, 1 to 2 Ba at 2.66–3.11 Å, 0 to 2 Ca at 2.38–2.98 Å